Mixtures of solids and their lowest-energy products at 0 K (calculated)

NH3 + YN: no products of lower energy found
Rh2S3 + PdS2: no products of lower energy found
Eu2O3 + HgO → HgEu2O4   -5 ± 3 kcal/mol
BiCl3 + ErCl3: no products of lower energy found
3 MnO + 2 Gd → 3 Mn + Gd2O3   -157 ± 4 kcal/mol
Cs2Te + Bi: no products of lower energy found